## Crystal structures (computed, ±0.07 eV/atom)

CdPSe3
Space group R-3 (No. 148), 30 atoms in the conventional cell
Cell: a = 6.480 Å, c = 19.968 Å
Cd ×6 at 0.0000 0.0000 0.1729; neighbours 6 Se at 2.79–2.84 Å
P ×6 at 0.3333 0.6667 0.1106; neighbours 3 Se at 2.19 Å, 1 P at 2.24 Å
Se ×18 at 0.3188 0.9822 0.0786; neighbours 1 P at 2.19 Å, 2 Cd at 2.79–2.84 Å
Volume 121.0 Å³ per formula unit, formation energy -0.414 eV/atom

CdSiP2
Space group I-42d (No. 122), 16 atoms in the conventional cell
Cell: a = 5.656 Å, c = 10.438 Å
Cd ×4 at 0.0000 0.0000 0.5000; neighbours 4 P at 2.55 Å
Si ×4 at 0.0000 0.5000 0.2500; neighbours 4 P at 2.25 Å
P ×8 at 0.7500 0.7049 0.3750; neighbours 2 Si at 2.25 Å, 2 Cd at 2.55 Å
Volume 83.5 Å³ per formula unit, formation energy -0.257 eV/atom

CdSiP2
Space group Fm-3m (No. 225), 16 atoms in the conventional cell
Cell: a = 6.467 Å
Cd ×4 at 0.5000 0.5000 0.0000; neighbours 8 P at 2.80 Å
Si ×4 at 0.5000 0.0000 0.0000
P ×8 at 0.2500 0.2500 0.7500; neighbours 4 Cd at 2.80 Å
Volume 67.6 Å³ per formula unit, formation energy 0.620 eV/atom

CdSnP2
Space group I-42d (No. 122), 16 atoms in the conventional cell
Cell: a = 5.883 Å, c = 11.511 Å
Cd ×4 at 0.5000 0.0000 0.2500; neighbours 4 P at 2.56 Å
Sn ×4 at 0.5000 0.5000 0.5000; neighbours 4 P at 2.50 Å
P ×8 at 0.2423 0.2500 0.1250; neighbours 2 Sn at 2.50 Å, 2 Cd at 2.56 Å
Volume 99.6 Å³ per formula unit, formation energy -0.147 eV/atom

SrCd2P2
Space group P-3m1 (No. 164), 5 atoms in the conventional cell
Cell: a = 4.324 Å, c = 7.219 Å
Sr ×1 at 0.0000 0.0000 0.0000; neighbours 6 P at 3.09 Å, 6 Cd at 3.63 Å, 6 Sr at 4.32 Å
Cd ×2 at 0.3333 0.6667 0.6341; neighbours 4 P at 2.63–2.76 Å, 3 Cd at 3.16 Å, 3 Sr at 3.63 Å
P ×2 at 0.6667 0.3333 0.7478; neighbours 4 Cd at 2.63–2.76 Å, 3 Sr at 3.09 Å
Volume 116.9 Å³ per formula unit, formation energy -0.711 eV/atom

Pa3Cd
Space group Pm-3m (No. 221), 4 atoms in the conventional cell
Cell: a = 4.612 Å
Pa ×3 at 0.0000 0.0000 0.5000; neighbours 4 Cd at 3.26 Å, 14 Pa at 3.26–4.61 Å
Cd ×1 at 0.5000 0.5000 0.5000; neighbours 12 Pa at 3.26 Å
Volume 98.1 Å³ per formula unit, formation energy 0.078 eV/atom

* * *

## Crystal structures (±0.07 eV per atom)

PaCd
Space group P-6m2 (No. 187), 2 atoms in the conventional cell
Cell: a = 3.110 Å, c = 5.642 Å
Pa ×1 at 0.6667 0.3333 0.0000; neighbours 6 Pa at 3.11 Å, 6 Cd at 3.34 Å
Cd ×1 at 0.0000 0.0000 0.5000; neighbours 6 Cd at 3.11 Å, 6 Pa at 3.34 Å
Volume 47.2 Å³ per formula unit, formation energy -0.04 eV per formula unit
Same arrangement of atoms: UTl, LiMn, KSm, NpZn

Cd3Pb
Space group P6_3/mmc (No. 194), 8 atoms in the conventional cell
Cell: a = 6.417 Å, c = 5.321 Å
Cd ×6 at 0.1625 0.3250 0.2500; neighbours 8 Cd at 3.13–3.29 Å, 4 Pb at 3.21–3.27 Å
Pb ×2 at 0.3333 0.6667 0.7500; neighbours 12 Cd at 3.21–3.27 Å
Volume 94.9 Å³ per formula unit, formation energy 0.36 eV per formula unit
Same arrangement of atoms: Dy3Lu, MgAg3, MgEr3, K3Nb

Rh2CdPb
Space group Fm-3m (No. 225), 16 atoms in the conventional cell
Cell: a = 6.426 Å
Cd ×4 at 0.0000 0.5000 0.0000; neighbours 8 Rh at 2.78 Å, 6 Pb at 3.21 Å
Rh ×8 at 0.2500 0.7500 0.2500; neighbours 4 Pb at 2.78 Å, 4 Cd at 2.78 Å, 6 Rh at 3.21 Å
Pb ×4 at 0.0000 0.0000 0.0000; neighbours 8 Rh at 2.78 Å, 6 Cd at 3.21 Å
Volume 66.3 Å³ per formula unit, formation energy -0.71 eV per formula unit
Same arrangement of atoms: Sc2RuAl, TiMn2Ga, NbCo2Zn, TiTc2Sn

CdPbS2
Space group P4/mmm (No. 123), 4 atoms in the conventional cell
Cell: a = 4.010 Å, c = 5.661 Å
Cd ×1 at 0.0000 0.0000 0.0000; neighbours 6 S at 2.83 Å
Pb ×1 at 0.5000 0.5000 0.5000; neighbours 6 S at 2.83 Å
S ×1 at 0.0000 0.0000 0.5000; neighbours 2 Cd at 2.83 Å, 4 Pb at 2.84 Å
S ×1 at 0.5000 0.5000 0.0000; neighbours 2 Pb at 2.83 Å, 4 Cd at 2.84 Å
Volume 91.0 Å³ per formula unit, formation energy -2.10 eV per formula unit
Same arrangement of atoms: U2AsSe, PrThN2, CeGdN2, TlBiTe2

CdPb3Se4
Space group R-3m (No. 166), 24 atoms in the conventional cell
Cell: a = 4.217 Å, c = 41.491 Å
Cd ×3 at 0.3333 0.6667 0.6667; neighbours 6 Se at 2.85 Å
Pb ×6 at 0.3333 0.6667 0.4134; neighbours 6 Se at 3.02–3.05 Å
Pb ×3 at 0.0000 0.0000 0.5000; neighbours 6 Se at 3.03 Å
Se ×6 at 0.3333 0.6667 0.5435; neighbours 6 Pb at 3.02 Å
Se ×6 at 0.0000 0.0000 0.6309; neighbours 3 Cd at 2.85 Å, 3 Pb at 3.05 Å
Volume 213.0 Å³ per formula unit, formation energy -4.30 eV per formula unit
Same arrangement of atoms: AlNb3N4, Mg3ZnO4, Sn3BiTe4, Mg3FeO4

CdPbTe2
Space group P4/mmm (No. 123), 4 atoms in the conventional cell
Cell: a = 4.405 Å, c = 6.214 Å
Cd ×1 at 0.5000 0.5000 0.0000; neighbours 6 Te at 3.11 Å
Te ×1 at 0.5000 0.5000 0.5000; neighbours 2 Cd at 3.11 Å, 4 Pb at 3.11 Å
Te ×1 at 0.0000 0.0000 0.0000; neighbours 2 Pb at 3.11 Å, 4 Cd at 3.11 Å
Pb ×1 at 0.0000 0.0000 0.5000; neighbours 6 Te at 3.11 Å
Volume 120.6 Å³ per formula unit, formation energy -1.32 eV per formula unit
Same arrangement of atoms: AlZrN2, AgYbS2, PuUN2, NaLaSe2

Cd4PbTe5
Space group Imm2 (No. 44), 20 atoms in the conventional cell
Cell: a = 4.581 Å, b = 23.975 Å, c = 6.553 Å
Cd ×4 at 0.5000 0.6065 0.5009; neighbours 4 Te at 2.79–2.86 Å
Cd ×4 at 0.0000 0.7073 0.9914; neighbours 4 Te at 2.79–2.81 Å
Te ×4 at 0.0000 0.6120 0.7439; neighbours 3 Cd at 2.79 Å, 1 Pb at 3.15 Å
Te ×4 at 0.5000 0.6990 0.2379; neighbours 4 Cd at 2.79–2.81 Å
Te ×2 at 0.0000 0.0000 0.8060; neighbours 2 Cd at 2.86 Å, 2 Pb at 3.06 Å
Pb ×2 at 0.0000 0.5000 0.9958; neighbours 4 Te at 3.06–3.15 Å
Volume 359.8 Å³ per formula unit, formation energy -4.12 eV per formula unit

Y2CdPb
Space group I4/mmm (No. 139), 8 atoms in the conventional cell
Cell: a = 4.912 Å, c = 8.539 Å
Y ×4 at 0.0000 0.5000 0.2500; neighbours 4 Pb at 3.25 Å, 4 Cd at 3.25 Å, 6 Y at 3.47–4.27 Å
Cd ×2 at 0.5000 0.5000 0.5000; neighbours 8 Y at 3.25 Å, 4 Pb at 3.47 Å
Pb ×2 at 0.0000 0.0000 0.5000; neighbours 8 Y at 3.25 Å, 4 Cd at 3.47 Å
Volume 103.0 Å³ per formula unit, formation energy -2.00 eV per formula unit
Same arrangement of atoms: BeVIr2, BeFePt2, MoMn2Ga